## Relaxed crystal structures (computed, ±1.2 kcal/mol per atom)

W6Fe7
Space group R-3m (No. 166), 39 atoms in the conventional cell
Cell: a = 4.751 Å, c = 25.939 Å
Fe ×3 at 0.3333 0.6667 0.6667
Fe ×18 at 0.0018 0.5009 0.4094
W ×6 at 0.3333 0.6667 0.5003
W ×6 at 0.0000 0.0000 0.6515
W ×6 at 0.0000 0.0000 0.5486
Volume 169.0 Å³ per formula unit, formation energy 16 kcal/mol

---

Li2NiSiO4
Space group P1 (No. 1), 16 atoms in the conventional cell
Cell: a = 5.087 Å, b = 5.390 Å, c = 6.103 Å, α = 89.79 °, β = 89.97 °, γ = 86.92 °
Li ×1 at 0.1987 0.8339 0.7519
Li ×1 at 0.8017 0.1662 0.2509
Li ×1 at 0.6901 0.6879 0.5019
Li ×1 at 0.3099 0.3127 0.9998
Si ×1 at 0.1786 0.8251 0.2516
Si ×1 at 0.8217 0.1752 0.7506
Ni ×1 at 0.3111 0.3347 0.4909
Ni ×1 at 0.6898 0.6652 0.9934
O ×1 at 0.7848 0.8766 0.7529
O ×1 at 0.2159 0.1235 0.2517
O ×1 at 0.8597 0.8005 0.2471
O ×1 at 0.1405 0.2008 0.7459
O ×1 at 0.3050 0.6885 0.0344
O ×1 at 0.6955 0.3112 0.5324
O ×1 at 0.3060 0.6997 0.4733
O ×1 at 0.6936 0.3009 0.9712
Volume 83.5 Å³ per formula unit, formation energy -443 kcal/mol

---

TmAuSn
Space group P6_3mc (No. 186), 6 atoms in the conventional cell
Cell: a = 4.587 Å, c = 7.279 Å
Tm ×2 at 0.0000 0.0000 0.9853
Sn ×2 at 0.6667 0.3333 0.2067
Au ×2 at 0.3333 0.6667 0.3080
Volume 66.3 Å³ per formula unit, formation energy -61 kcal/mol